Mixtures of solids and their lowest-energy products at 0 K (computed, machine-learned potential)

OsO2 + 2 Mn = Os + 2 MnO   -120 ± 2 kcal/mol
ZnI2 + Nb: no products of lower energy found
2 WO3 + Mo = MoO2 + 2 WO2   -17 ± 4 kcal/mol
Zr3N4 + Ge3N4: no products of lower energy found

SnS + TiS2: no products of lower energy found
MnBr2 + CrBr3: no products of lower energy found
2 CdO + 6 PtO2 = O2 + 2 CdPt3O6   −10 ± 10 kcal/mol
Li2Te + CrTe3: no products of lower energy found
GeTe + Y2Te3: no products of lower energy found
PuO2 + NiO: no products of lower energy found
Ho2O3 + 3 P2O5 = 2 HoP3O9   −163 ± 10 kcal/mol
Nd2Se3 + Er2Se3: no products of lower energy found
3 HgSe + 2 Y = 3 Hg + Y2Se3   −215 ± 7 kcal/mol
Hg2Br2 + 8 Ag = 2 AgBr + 2 Ag3Hg   −8 ± 5 kcal/mol

WO2 + 2 CdO -> Cd + CdWO4   -18 ± 3 kcal/mol
2 AuBr3 + 3 Ni -> 2 Au + 3 NiBr2   -129 ± 5 kcal/mol

3 Np2S5 + 10 La -> Np + 10 LaS + 5 NpS   -34.04 ± 3 eV
Li2O + Mo: no products of lower energy found
Cs2O + P2O5 -> 2 CsPO3   -6.49 ± 0.17 eV
3 ZrO2 + 4 Er -> 3 Zr + 2 Er2O3   -5.18 ± 0.3 eV
CuS + Cd -> Cu + CdS   -1.04 ± 0.1 eV
ZnF2 + IrF3: no products of lower energy found

CoF3 + KF ⟶ KCoF4   -0.74 ± 0.04 eV
WCl6 + U ⟶ UCl4 + WCl2   -6.87 ± 0.16 eV
HgCl2 + MnCl2: no products of lower energy found
RhCl3 + ErCl3: no products of lower energy found
Sb2S3 + H2S: no products of lower energy found
HCl + CCl3: no products of lower energy found
EuS + Rb: no products of lower energy found
BF3 + PtF4: no products of lower energy found
DyBr3 + Hg: no products of lower energy found
3 PtTe + OsTe2 ⟶ Os + Pt2Te3 + PtTe2   -0.65 ± 0.3 eV

AlCl3 + YCl3: no products of lower energy found
WF6 + CdF2: no products of lower energy found
SbI3 + TlI3: no products of lower energy found
3 CoO + 2 Gd -> 3 Co + Gd2O3   -11.83 ± 0.16 eV
PtF4 + BeF2: no products of lower energy found
NdCl3 + Mg: no products of lower energy found
2 MnBr2 + Pa -> 2 Mn + PaBr4   -0.54 ± 0.14 eV
CoI2 + AgI: no products of lower energy found